## ZnCoSi2O6 polymorphs (calculated, from a machine-learned potential, ±6 kJ/mol)

A) C2/c, 108.7 Å³ per formula unit, relative energy 0.0 kJ/mol
   Zn: 4 O at 1.93–2.02 Å
   Co: 6 O at 2.04–2.23 Å
   Si: 4 O at 1.61–1.63 Å
   O: 1 to 2 Si at 1.61–1.63 Å, 0 to 1 Zn at 1.93–2.02 Å, 0 to 2 Co at 2.04–2.23 Å
B) Pbca, 104.7 Å³ per formula unit, relative energy 9.8 kJ/mol
   Zn: 6 O at 2.03–2.19 Å
   Co: 6 O at 1.98–2.45 Å
   Si: 4 O at 1.59–1.67 Å
   O: 1 to 2 Si at 1.59–1.67 Å, 1 Co at 1.98–2.45 Å, 0 to 2 Zn at 2.03–2.19 Å

* * *

## ZnCr2O4 polymorphs (±1.1 kcal/mol)

a) C2/m, 73.5 Å³ per formula unit, energy above the lowest 39.5 kcal/mol
   Zn: 5 O at 2.05–2.12 Å
   Cr: 6 O at 1.91–2.14 Å
   O: 3 Cr at 1.91–2.14 Å, 0 to 2 Zn at 2.05–2.12 Å
b) P3m1, 72.2 Å³ per formula unit, energy above the lowest 17.3 kcal/mol
   Zn: 4 to 6 O at 1.94–2.13 Å
   Cr: 4 to 6 O at 1.88–2.02 Å
   O: 0 to 2 Zn at 1.94–2.13 Å, 2 to 4 Cr at 1.88–2.02 Å
c) Fd-3m, 71.7 Å³ per formula unit, energy above the lowest 0.0 kcal/mol
   Zn: 4 O at 1.97 Å
   Cr: 6 O at 1.99 Å
   O: 1 Zn at 1.97 Å, 3 Cr at 1.99 Å
d) Pnma, 65.7 Å³ per formula unit, energy above the lowest 26.2 kcal/mol
   Zn: 7 O at 2.19–2.29 Å
   Cr: 6 O at 1.91–2.03 Å
   O: 3 Cr at 1.91–2.03 Å, 1 to 2 Zn at 2.19–2.29 Å
e) Cm, 72.3 Å³ per formula unit, energy above the lowest 39.5 kcal/mol
   Zn: 4 to 6 O at 1.94–2.13 Å
   Cr: 4 to 6 O at 1.85–2.03 Å
   O: 0 to 2 Zn at 1.94–2.13 Å, 2 to 4 Cr at 1.85–2.03 Å
f) P3m1, 71.9 Å³ per formula unit, energy above the lowest 8.7 kcal/mol
   Zn: 4 to 6 O at 1.94–2.14 Å
   Cr: 4 to 6 O at 1.89–2.02 Å
   O: 0 to 2 Zn at 1.94–2.14 Å, 2 to 4 Cr at 1.89–2.02 Å
g) Cmcm, 65.5 Å³ per formula unit, energy above the lowest 24.6 kcal/mol
   Zn: 6 O at 2.01–2.26 Å
   Cr: 6 O at 1.95–2.02 Å
   O: 2 to 4 Cr at 1.95–2.02 Å, 0 to 2 Zn at 2.01–2.26 Å
h) R3m, 72.5 Å³ per formula unit, energy above the lowest 25.9 kcal/mol
   Zn: 4 to 6 O at 1.94–2.11 Å
   Cr: 4 to 6 O at 1.88–2.02 Å
   O: 2 to 4 Cr at 1.88–2.02 Å, 0 to 2 Zn at 1.94–2.11 Å

* * *

## ZnCr2S4 polymorphs (±5 kJ/mol)

a) Fd-3m, 123.7 Å³ per formula unit, relative energy 0.0 kJ/mol; a = 9.964 Å; origin choice 2
   Zn (0.625, 0.625, 0.125): 4 S at 2.33 Å
   Cr (0.250, 0.500, 0.250): 6 S at 2.40 Å
   S (0.760, 0.760, 0.260): 1 Zn at 2.33 Å, 3 Cr at 2.40 Å
b) Imma, 119.9 Å³ per formula unit, relative energy 109.2 kJ/mol; a = 7.031 Å, b = 7.102 Å, c = 9.602 Å
   Zn (0.500, 0.500, 0.000): 6 S at 2.40–2.58 Å
   Cr (0.250, 0.750, 0.750): 6 S at 2.39 Å
   Cr (0.000, 0.500, 0.000): 6 S at 2.41 Å
   S (0.000, 0.981, 0.749): 1 Zn at 2.40 Å, 3 Cr at 2.40 Å
   S (0.735, 0.250, 0.498): 3 Cr at 2.39–2.42 Å, 2 Zn at 2.58 Å

* * *

## ZnCrO4 polymorphs (±0.9 kcal/mol)

1) Cmcm, 71.9 Å³ per formula unit, relative energy 0.0 kcal/mol; a = 5.496 Å, b = 8.366 Å, c = 6.253 Å
   Zn: 6 O at 2.07–2.11 Å
   Cr: 4 O at 1.61–1.70 Å
   O: 1 Cr at 1.61–1.70 Å, 1 to 2 Zn at 2.07–2.11 Å

2) P2_1/c, 72.0 Å³ per formula unit, relative energy 4.5 kcal/mol; a = 5.345 Å, b = 8.228 Å, c = 7.959 Å, β = 124.6 °
   Zn: 6 O at 2.00–2.18 Å
   Cr: 4 O at 1.62–1.69 Å
   O: 1 Cr at 1.62–1.69 Å, 1 to 2 Zn at 2.00–2.18 Å

3) C2/m, 74.4 Å³ per formula unit, relative energy 2.2 kcal/mol; a = 9.956 Å, b = 9.146 Å, c = 6.736 Å, β = 103.9 °
   Zn: 6 O at 2.03–2.13 Å
   Cr: 4 O at 1.62–1.76 Å
   O: 1 Cr at 1.62–1.76 Å, 1 to 3 Zn at 2.03–2.13 Å